Crystal structure (computed, from a machine-learned potential, ±0.7 kcal/mol per atom)

Rb2LiCeCl6
Space group Fm-3m (No. 225), 40 atoms in the conventional cell
Cell: a = 10.445 Å
Rb ×8 at 0.7500 0.2500 0.2500; neighbours 12 Cl at 3.69 Å
Li ×4 at 0.0000 0.0000 0.5000; neighbours 6 Cl at 2.51 Å
Ce ×4 at 0.5000 0.0000 0.5000; neighbours 6 Cl at 2.71 Å
Cl ×24 at 0.7596 0.0000 0.5000; neighbours 1 Li at 2.51 Å, 1 Ce at 2.71 Å, 4 Rb at 3.69 Å
Volume 284.9 Å³ per formula unit, formation energy -556 kcal/mol
Same arrangement of atoms: Cs2CuYBr6, Na2AgGaBr6, Sr2ZrSnO6, K2LiBiF6